Crystal structure (computed, from a machine-learned potential, ±1.2 kcal/mol per atom)

### Mn3IrSi
Space group P2_13 (No. 198), 20 atoms in the conventional cell
Cell: a = 6.508 Å
Mn ×12; neighbours 3 Si at 2.63–2.80 Å, 3 Ir at 2.69–2.75 Å, 8 Mn at 2.69–3.35 Å
Si ×4; neighbours 3 Ir at 2.42 Å, 9 Mn at 2.63–2.80 Å
Ir ×4; neighbours 3 Si at 2.42 Å, 9 Mn at 2.69–2.75 Å
Volume 68.9 Å³ per formula unit, formation energy -41 kcal/mol
Same arrangement of atoms: Nb3AuZn, Fe3NiSi, Mn3NiSi, Mn3IrGe